## Lowest-energy products of mixtures of solids, 0 K (calculated, from a machine-learned potential)

TiSe2 + Ho2Se3: no products of lower energy found
Na2Te + 2 Li ⟶ 2 Na + Li2Te   -6 ± 4 kcal/mol
La2S3 + ThS2 ⟶ La2ThS5   -7 ± 4 kcal/mol
Y2Se3 + Mn: no products of lower energy found

* * *

Gd2O3 + Tl2O3: no products of lower energy found
2 GeTe + HfTe2 = Ge + HfGeTe4   -3 ± 6 kcal/mol
NbCl5 + AuCl3: no products of lower energy found

* * *

BeS + In2S3: no products of lower energy found
Na2S + Pd: no products of lower energy found
Li2O + Be = 2 Li + BeO   −10 ± 8 kJ/mol
WBr4 + KBr: no products of lower energy found
CaI2 + Tl: no products of lower energy found
ReS2 + Ce2S3: no products of lower energy found
8 ZrTe2 + 8 Ti = Ti3Te4 + Ti5Te4 + 8 ZrTe   −605 ± 120 kJ/mol
La2Te3 + CdTe: no products of lower energy found

* * *

BiBr3 + Hg2Br2: no products of lower energy found
IrF4 + NaF: no products of lower energy found
ReS2 + Yb2S3: no products of lower energy found